## Crystal structures (calculated, machine-learned potential, ±0.05 eV/atom)

Hf5FeTe3
Space group Pnma (No. 62), 36 atoms in the conventional cell
Cell: a = 17.793 Å, b = 3.671 Å, c = 13.176 Å
Hf ×4 at 0.7458 0.2500 0.6409
Hf ×4 at 0.4574 0.2500 0.5711
Hf ×4 at 0.0890 0.7500 0.8459
Hf ×4 at 0.1216 0.2500 0.2281
Hf ×4 at 0.2879 0.2500 0.5612
Fe ×4 at 0.6292 0.2500 0.5219
Te ×4 at 0.1466 0.2500 0.4463
Te ×4 at 0.2071 0.7500 0.6943
Te ×4 at 0.5021 0.2500 0.7893
Volume 215.2 Å³ per formula unit, formation energy -0.661 eV/atom

PbSnS3
Space group Pnma (No. 62), 20 atoms in the conventional cell
Cell: a = 8.747 Å, b = 3.764 Å, c = 13.980 Å
Sn ×4 at 0.1677 0.2500 0.4476
Pb ×4 at 0.5019 0.7500 0.3271
S ×4 at 0.9810 0.7500 0.3946
S ×4 at 0.3400 0.7500 0.5065
S ×4 at 0.2836 0.2500 0.2855
Volume 115.1 Å³ per formula unit, formation energy -0.523 eV/atom

NaBa3SrSb3O12
Space group Cmme (No. 67), 80 atoms in the conventional cell
Cell: a = 11.562 Å, b = 11.632 Å, c = 8.197 Å
Ba ×4 at 0.5000 0.0000 0.0000
Ba ×4 at 0.7500 0.2500 0.5000
Ba ×4 at 0.2500 0.2500 0.0000
Na ×4 at 0.5000 0.7500 0.2495
Sr ×4 at 0.5000 0.0000 0.5000
Sb ×4 at 0.5000 0.7500 0.7470
Sb ×8 at 0.2500 0.0000 0.2520
O ×16 at 0.3758 0.1242 0.2542
O ×4 at 0.5000 0.7500 0.9764
O ×4 at 0.5000 0.2500 0.4815
O ×4 at 0.2500 0.0000 0.0000
O ×4 at 0.7500 0.0000 0.5000
O ×16 at 0.6339 0.8871 0.2527
Volume 275.6 Å³ per formula unit, formation energy -2.464 eV/atom

HoGa3
Space group P6_3/mmc (No. 194), 16 atoms in the conventional cell
Cell: a = 6.041 Å, c = 9.373 Å
Ho ×2 at 0.0000 0.0000 0.5000
Ho ×2 at 0.3333 0.6667 0.2500
Ga ×6 at 0.5000 0.5000 0.5000
Ga ×6 at 0.8173 0.6346 0.2500
Volume 74.1 Å³ per formula unit, formation energy -0.620 eV/atom
Same arrangement of atoms: DyAl3